Relaxed crystal structure (calculated, ±0.7 kcal/mol per atom)

Ca2CuYO5
Space group I4/mcm (No. 140), 36 atoms in the conventional cell
Cell: a = 4.873 Å, c = 18.940 Å
Ca ×8 at 0.5000 0.0000 0.3928; neighbours 9 O at 2.36–3.02 Å
Y ×4 at 0.5000 0.5000 0.2500; neighbours 6 O at 2.17–2.44 Å
Cu ×4 at 0.0000 0.0000 0.5000; neighbours 4 O at 1.80 Å
O ×4 at 0.0000 0.5000 0.2500; neighbours 4 Y at 2.44 Å, 2 Ca at 2.70 Å
O ×8 at 0.0000 0.0000 0.3644; neighbours 1 Y at 2.17 Å, 4 Ca at 2.50 Å
O ×8 at 0.3247 0.8247 0.0000; neighbours 2 Cu at 1.80 Å, 4 Ca at 2.36–3.02 Å
Volume 112.5 Å³ per formula unit, formation energy -546 kcal/mol

Ca3Y polymorphs (±3 kJ/mol)

a) I4/mmm, 160.6 Å³ per formula unit, relative energy 1.4 kJ/mol
   Ca: 4 Y at 3.84 Å, 8 Ca at 3.84–3.86 Å
   Ca: 8 Ca at 3.84 Å, 4 Y at 3.86 Å
   Y: 12 Ca at 3.84–3.86 Å

b) Fm-3m, 155.9 Å³ per formula unit, relative energy 1.8 kJ/mol
   Ca: 10 Ca at 3.70–4.27 Å, 4 Y at 3.70 Å
   Ca: 8 Ca at 3.70 Å, 6 Y at 4.27 Å
   Y: 14 Ca at 3.70–4.27 Å

c) Pm-3m, 160.9 Å³ per formula unit, relative energy 0.0 kJ/mol
   Ca: 8 Ca at 3.85 Å, 4 Y at 3.85 Å
   Y: 12 Ca at 3.85 Å